## Polymorphs of GeBr4 (calculated, ±3 kJ/mol)

A) P2_1/c, 166.2 Å³ per formula unit, energy above the lowest 0.7 kJ/mol; a = 10.059 Å, b = 6.680 Å, c = 10.135 Å, β = 102.4 °
   Ge (0.752, 0.077, 0.636): 4 Br at 2.27 Å
   Br (0.935, 0.073, 0.813): 1 Ge at 2.27 Å
   Br (0.194, 0.083, 0.542): 1 Ge at 2.27 Å
   Br (0.309, 0.602, 0.421): 1 Ge at 2.27 Å
   Br (0.575, 0.582, 0.197): 1 Ge at 2.27 Å

B) Pa-3, 165.5 Å³ per formula unit, energy above the lowest 0.0 kJ/mol; a = 10.981 Å
   Ge (0.370, 0.130, 0.870): 4 Br at 2.27 Å
   Br (0.994, 0.250, 0.015): 1 Ge at 2.27 Å
   Br (0.751, 0.251, 0.249): 1 Ge at 2.27 Å


## Lowest-energy products of mixtures of solids, 0 K

GeBr4 + AcBr3: no products of lower energy found
As2Te3 + 3 Ca -> 2 As + 3 CaTe   -261 ± 7 kcal/mol
ZrTe2 + Lu2Te3: no products of lower energy found
ZrCl4 + HfCl4: no products of lower energy found
CoI2 + TlI3: no products of lower energy found
2 Y2S3 + 3 Hf -> Hf2S + HfS + 4 YS   -25 ± 10 kcal/mol


3 GeBr2 + 3 Ni ⟶ GeBr4 + NiBr2 + 2 NiGe   -42 ± 5 kcal/mol
As2Te3 + 6 Ag ⟶ 2 As + 3 Ag2Te   -23 ± 10 kcal/mol


GeBr4 + Zr -> Ge + ZrBr4
Formation energies (eV): GeBr4 −3.58; Zr 0.00; Ge 0.00; ZrBr4 −7.22.
ΔE = 1×(0.00) + 1×(−7.22) − 1×(−3.58) − 1×(0.00) = −3.64 ± 0.12 eV

TiF4 + ZnF2 -> ZnTiF6
Formation energies (eV): TiF4 −17.33; ZnF2 −8.01; ZnTiF6 −25.70.
ΔE = 1×(−25.70) − 1×(−17.33) − 1×(−8.01) = −0.36 ± 0.06 eV

Hg2I2 + Ni: no products of lower energy found

2 BiI3 + 3 Cd -> 2 Bi + 3 CdI2
Formation energies (eV): BiI3 −1.59; Cd 0.00; Bi 0.00; CdI2 −2.13.
ΔE = 2×(0.00) + 3×(−2.13) − 2×(−1.59) − 3×(0.00) = −3.21 ± 0.2 eV

ScF3 + HfF4: no products of lower energy found

Ta3N5 + Zr3N4: no products of lower energy found

SmI3 + EuI2: no products of lower energy found

2 AgF + Be -> 2 Ag + BeF2
Formation energies (eV): AgF −2.115; Be 0.000; Ag 0.000; BeF2 −10.728.
ΔE = 2×(0.000) + 1×(−10.728) − 2×(−2.115) − 1×(0.000) ≈ −6.50 ± 0.1 eV


2 GeBr2 + Ir → GeBr4 + IrGe   -74 ± 13 kJ/mol
2 ScF3 + 3 Rb → Sc + Rb3ScF6   -127 ± 20 kJ/mol
7 Tb2O3 + 6 CuO → 3 Cu2O + 2 Tb7O12   -108 ± 60 kJ/mol
MoS2 + Ru: no products of lower energy found
3 TcI4 + 4 Ga → 3 Tc + 4 GaI3   -724 ± 40 kJ/mol
UCl6 + ScCl3: no products of lower energy found
AlI3 + Ga: no products of lower energy found
TmBr3 + NdBr3: no products of lower energy found


3 GeBr2 + 2 Ce -> 3 Ge + 2 CeBr3   −1230 ± 20 kJ/mol
CdS + Be -> Cd + BeS   −103 ± 10 kJ/mol
Y2O3 + Nb: no products of lower energy found
5 WO3 + 6 Ta -> 5 W + 3 Ta2O5   −1963 ± 50 kJ/mol
RuSe2 + As2Se3: no products of lower energy found
5 In2Se3 + 9 La2Se3 -> 2 La9In5Se21   −66 ± 120 kJ/mol
BeF2 + Ag: no products of lower energy found
Tl2Te3 + Cr -> TlTe + CrTlTe2   −89 ± 20 kJ/mol
RuBr3 + BBr3: no products of lower energy found
Er2Te3 + Gd2Te3: no products of lower energy found


GeBr4 + SnBr4: no products of lower energy found
ZnO + Sb2O5 ⟶ ZnSb2O6   -31 ± 3 kcal/mol


6 GeBr2 + 4 Rh → 3 GeBr4 + Rh2Ge + 2 RhGe   −98 ± 10 kcal/mol
BeO + Tl2O3: no products of lower energy found


GeBr4 + BaBr2: no products of lower energy found
Er2Te3 + Sn: no products of lower energy found
CrI3 + Pd: no products of lower energy found
Tl2Te3 + 2 La → 2 Tl + La2Te3   −801 ± 30 kJ/mol


GeBr4 + BeBr2: no products of lower energy found
TbI3 + Rh: no products of lower energy found
RuF3 + 3 Na ⟶ Ru + 3 NaF   -1093 ± 13 kJ/mol
AsCl5 + MoCl6: no products of lower energy found